Relaxed crystal structures (calculated, machine-learned potential, ±3 kJ/mol per atom)

### AsN3F6
Space group P1 (No. 1), 10 atoms in the conventional cell
Cell: a = 4.990 Å, b = 5.128 Å, c = 7.435 Å, α = 72.83 °, β = 75.26 °, γ = 88.10 °
As ×1 at 0.8807 0.9973 0.1028; neighbours 5 F at 1.66–1.69 Å
N ×1 at 0.5800 0.6078 0.7181; neighbours 1 F at 1.32 Å
N ×1 at 0.1598 0.3767 0.5093; neighbours 1 N at 1.10 Å
N ×1 at 0.0828 0.2385 0.4437; neighbours 1 N at 1.10 Å
F ×1 at 0.1863 0.8896 0.1420; neighbours 1 As at 1.67 Å
F ×1 at 0.8055 0.9761 0.9016; neighbours 1 As at 1.67 Å
F ×1 at 0.3920 0.7948 0.7181; neighbours 1 N at 1.32 Å
F ×1 at 0.6468 0.1247 0.2541; neighbours 1 As at 1.66 Å
F ×1 at 0.0284 0.3144 0.9832; neighbours 1 As at 1.69 Å
F ×1 at 0.7376 0.6802 0.2270; neighbours 1 As at 1.69 Å
Volume 175.6 Å³ per formula unit, formation energy -1051 kJ/mol

---

### NiAs3NF18
Space group P2_1/c (No. 14), 92 atoms in the conventional cell
Cell: a = 14.482 Å, b = 10.134 Å, c = 9.333 Å, β = 98.34 °
Ni ×2 at 0.0000 0.0000 0.5000; neighbours 6 F at 1.97–2.07 Å
Ni ×2 at 0.5000 0.0000 0.5000; neighbours 6 F at 1.97–2.07 Å
As ×4 at 0.2498 0.9622 0.5595; neighbours 5 F at 1.64–1.74 Å
As ×4 at 0.5115 0.8028 0.1888; neighbours 6 F at 1.68–1.79 Å
As ×4 at 0.0038 0.1987 0.8110; neighbours 6 F at 1.68–1.80 Å
N ×4 at 0.2616 0.4725 0.6815; neighbours 1 F at 1.31 Å
F ×4 at 0.2239 0.8347 0.4521; neighbours 1 As at 1.65 Å
F ×4 at 0.2597 0.4482 0.5434; neighbours 1 N at 1.31 Å
F ×4 at 0.2376 0.3885 0.9905; neighbours 1 As at 1.64 Å
F ×4 at 0.0453 0.6851 0.3071; neighbours 1 As at 1.70 Å
F ×4 at 0.5329 0.3118 0.7076; neighbours 1 As at 1.70 Å
F ×4 at 0.6163 0.7937 0.2994; neighbours 1 As at 1.71 Å
F ×4 at 0.1056 0.2138 0.7410; neighbours 1 As at 1.70 Å
F ×4 at 0.4755 0.9308 0.3010; neighbours 1 As at 1.79 Å, 1 Ni at 1.97 Å
F ×4 at 0.9655 0.0722 0.6807; neighbours 1 As at 1.80 Å, 1 Ni at 1.97 Å
F ×4 at 0.0538 0.4151 0.4287; neighbours 1 As at 1.68 Å
F ×4 at 0.5575 0.5853 0.5865; neighbours 1 As at 1.68 Å
F ×4 at 0.5465 0.6728 0.0780; neighbours 1 As at 1.79 Å, 1 Ni at 1.98 Å
F ×4 at 0.0406 0.3259 0.9401; neighbours 1 As at 1.79 Å, 1 Ni at 1.97 Å
F ×4 at 0.2865 0.5618 0.2324; neighbours 1 As at 1.64 Å
F ×4 at 0.1359 0.9671 0.5968; neighbours 1 As at 1.74 Å, 1 Ni at 2.07 Å
F ×4 at 0.6366 0.0436 0.4778; neighbours 1 As at 1.73 Å, 1 Ni at 2.07 Å
F ×4 at 0.0991 0.8158 0.1230; neighbours 1 As at 1.70 Å
F ×4 at 0.5938 0.1873 0.9179; neighbours 1 As at 1.70 Å
Volume 338.8 Å³ per formula unit, formation energy -4265 kJ/mol